Relaxed crystal structure (computed, from a machine-learned potential, ±0.7 kcal/mol per atom)

### CoN4Cl2O3
Space group P-1 (No. 2), 20 atoms in the conventional cell
Cell: a = 6.398 Å, b = 6.927 Å, c = 8.631 Å, α = 99.74 °, β = 96.06 °, γ = 114.52 °
Co ×2; neighbours 2 O at 1.75–1.84 Å, 3 N at 1.86–1.93 Å
N ×2; neighbours 1 O at 1.55 Å, 1 Cl at 1.72 Å, 1 Co at 1.86 Å
N ×2; neighbours 1 N at 1.25 Å, 1 Cl at 1.70 Å, 1 Co at 1.93 Å
N ×2; neighbours 1 N at 1.25 Å, 1 O at 1.31 Å
N ×2; neighbours 1 O at 1.15 Å, 1 Co at 1.88 Å
Cl ×2; neighbours 1 N at 1.70 Å
Cl ×2; neighbours 1 N at 1.72 Å
O ×2; neighbours 2 Co at 1.75–1.84 Å
O ×2; neighbours 2 N at 1.31–1.55 Å
O ×2; neighbours 1 N at 1.15 Å
Volume 168.2 Å³ per formula unit, formation energy 91 kcal/mol